Crystal structures (calculated, ±0.05 eV per atom)

Cu2ZnAl
Space group Fm-3m (No. 225), 16 atoms in the conventional cell
Cell: a = 5.904 Å
Al ×4 at 0.0000 0.5000 0.0000; neighbours 8 Cu at 2.56 Å, 6 Zn at 2.95 Å
Zn ×4 at 0.0000 0.5000 0.5000; neighbours 8 Cu at 2.56 Å, 6 Al at 2.95 Å
Cu ×8 at 0.7500 0.2500 0.2500; neighbours 4 Zn at 2.56 Å, 4 Al at 2.56 Å, 6 Cu at 2.95 Å
Volume 51.4 Å³ per formula unit, formation energy −0.70 eV per formula unit

---

Zr6Cu16Al7
Space group Fm-3m (No. 225), 116 atoms in the conventional cell
Cell: a = 11.875 Å
Zr ×24 at 0.5000 0.5000 0.2039; neighbours 8 Cu at 2.90 Å, 5 Al at 3.02–3.52 Å, 4 Zr at 3.42 Å
Al ×4 at 0.5000 0.0000 0.0000; neighbours 8 Cu at 2.45 Å, 6 Zr at 3.52 Å
Al ×24 at 0.2500 0.7500 0.0000; neighbours 8 Cu at 2.43–2.61 Å, 4 Zr at 3.02 Å
Cu ×32 at 0.1190 0.6190 0.8810; neighbours 4 Al at 2.45–2.61 Å, 6 Cu at 2.64–2.83 Å, 3 Zr at 2.90 Å
Cu ×32 at 0.3284 0.8284 0.6716; neighbours 3 Al at 2.43 Å, 6 Cu at 2.63 Å, 3 Zr at 2.91 Å
Volume 418.6 Å³ per formula unit, formation energy −10.17 eV per formula unit